## Crystal structures (computed, machine-learned potential, ±0.05 eV/atom)

GdAgGe
Space group P-62m (No. 189), 9 atoms in the conventional cell
Cell: a = 7.128 Å, c = 4.219 Å
Gd ×3 at 0.0000 0.4160 0.5000; neighbours 5 Ge at 2.97–3.01 Å, 6 Ag at 3.19–3.34 Å, 6 Gd at 3.71–4.22 Å
Ag ×3 at 0.7512 0.0000 0.0000; neighbours 4 Ge at 2.73–2.76 Å, 2 Ag at 3.07 Å, 6 Gd at 3.19–3.34 Å
Ge ×1 at 0.0000 0.0000 0.5000; neighbours 6 Ag at 2.76 Å, 3 Gd at 2.97 Å
Ge ×2 at 0.3333 0.6667 0.0000; neighbours 3 Ag at 2.73 Å, 6 Gd at 3.01 Å
Volume 61.9 Å³ per formula unit, formation energy -0.706 eV/atom

Gd2AgHg
Space group Fm-3m (No. 225), 16 atoms in the conventional cell
Cell: a = 7.328 Å
Gd ×8 at 0.7500 0.7500 0.7500; neighbours 4 Hg at 3.17 Å, 4 Ag at 3.17 Å, 6 Gd at 3.66 Å
Ag ×4 at 0.5000 0.0000 0.5000; neighbours 8 Gd at 3.17 Å
Hg ×4 at 0.5000 0.0000 0.0000; neighbours 8 Gd at 3.17 Å
Volume 98.4 Å³ per formula unit, formation energy -0.452 eV/atom


## Crystal structures (±1.2 kcal/mol per atom)

Mg2GdAg
Space group Fm-3m (No. 225), 16 atoms in the conventional cell
Cell: a = 7.026 Å
Gd ×4 at 0.0000 0.0000 0.0000; neighbours 8 Mg at 3.04 Å, 6 Ag at 3.51 Å
Mg ×8 at 0.2500 0.2500 0.2500; neighbours 4 Ag at 3.04 Å, 4 Gd at 3.04 Å, 6 Mg at 3.51 Å
Ag ×4 at 0.5000 0.0000 0.0000; neighbours 8 Mg at 3.04 Å, 6 Gd at 3.51 Å
Volume 86.7 Å³ per formula unit, formation energy −6 kcal/mol
Same arrangement of atoms: Ti2RuRh, Hf2MnRh, Sc2TcZn, Hf2NbIr

---

AgGdP4O12
Space group P2_1/c (No. 14), 72 atoms in the conventional cell
Cell: a = 7.209 Å, b = 13.003 Å, c = 12.072 Å, β = 126.11 °
Gd ×4 at 0.4648 0.2160 0.9774; neighbours 8 O at 2.33–2.46 Å
Ag ×4 at 0.9346 0.7767 0.9345; neighbours 5 O at 2.44–2.63 Å
P ×4 at 0.5633 0.5897 0.7998; neighbours 4 O at 1.48–1.60 Å
P ×4 at 0.3439 0.6279 0.1944; neighbours 4 O at 1.48–1.59 Å
P ×4 at 0.9939 0.1008 0.2484; neighbours 4 O at 1.49–1.59 Å
P ×4 at 0.1122 0.6141 0.7378; neighbours 4 O at 1.48–1.59 Å
O ×4 at 0.4786 0.1312 0.1553; neighbours 1 P at 1.48 Å, 1 Gd at 2.36 Å
O ×4 at 0.3554 0.9780 0.6329; neighbours 2 P at 1.59 Å
O ×4 at 0.1947 0.6054 0.4011; neighbours 1 P at 1.49 Å, 1 Gd at 2.45 Å, 1 Ag at 2.63 Å
O ×4 at 0.7829 0.1915 0.6513; neighbours 1 P at 1.48 Å, 1 Gd at 2.33 Å
O ×4 at 0.2001 0.1664 0.3000; neighbours 1 P at 1.50 Å, 1 Gd at 2.40 Å, 1 Ag at 2.50 Å
O ×4 at 0.6306 0.8916 0.2066; neighbours 1 P at 1.48 Å, 1 Gd at 2.36 Å
O ×4 at 0.0948 0.8755 0.6612; neighbours 2 P at 1.59 Å
O ×4 at 0.3534 0.1622 0.5844; neighbours 1 P at 1.49 Å, 1 Ag at 2.45 Å, 1 Gd at 2.46 Å
O ×4 at 0.8973 0.6428 0.6034; neighbours 1 P at 1.49 Å, 1 Gd at 2.38 Å, 1 Ag at 2.44 Å
O ×4 at 0.2907 0.5791 0.7080; neighbours 2 P at 1.59 Å
O ×4 at 0.6671 0.2879 0.8927; neighbours 1 P at 1.49 Å, 1 Gd at 2.41 Å, 1 Ag at 2.50 Å
O ×4 at 0.0798 0.9864 0.2978; neighbours 2 P at 1.58 Å
Volume 228.6 Å³ per formula unit, formation energy −1068 kcal/mol

---

Gd2RhAg
Space group Fm-3m (No. 225), 16 atoms in the conventional cell
Cell: a = 7.047 Å
Gd ×8 at 0.7500 0.7500 0.7500; neighbours 4 Rh at 3.05 Å, 4 Ag at 3.05 Å, 6 Gd at 3.52 Å
Ag ×4 at 0.0000 0.0000 0.0000; neighbours 8 Gd at 3.05 Å, 6 Rh at 3.52 Å
Rh ×4 at 0.5000 0.5000 0.5000; neighbours 8 Gd at 3.05 Å, 6 Ag at 3.52 Å
Volume 87.5 Å³ per formula unit, formation energy −46 kcal/mol
Same arrangement of atoms: Mg2IrPt, TiRu2Ge, Li2IrIn, Zr2NbPt